# Crystal structures (calculated, machine-learned potential, ±0.05 eV per atom)

Mg14NbCd
Space group P-6m2 (No. 187), 16 atoms in the conventional cell
Cell: a = 6.301 Å, c = 10.069 Å
Mg ×3; neighbours 10 Mg at 3.09–3.18 Å, 2 Nb at 3.15 Å
Mg ×3; neighbours 10 Mg at 3.12–3.16 Å, 2 Cd at 3.15 Å
Mg ×6; neighbours 1 Nb at 3.04 Å, 10 Mg at 3.04–3.26 Å, 1 Cd at 3.10 Å
Mg ×2; neighbours 12 Mg at 3.09–3.15 Å
Nb ×1; neighbours 12 Mg at 3.04–3.15 Å
Cd ×1; neighbours 12 Mg at 3.10–3.15 Å
Volume 346.2 Å³ per formula unit, formation energy 0.90 eV per formula unit

---

Mg14CdNbO16
Space group P4/mmm (No. 123), 32 atoms in the conventional cell
Cell: a = 8.521 Å, c = 4.282 Å
Mg ×2; neighbours 6 O at 2.02–2.14 Å
Mg ×4; neighbours 6 O at 2.09–2.17 Å
Mg ×4; neighbours 6 O at 2.09–2.17 Å
Mg ×4; neighbours 6 O at 2.13 Å
Nb ×1; neighbours 6 O at 2.14–2.22 Å
Cd ×1; neighbours 6 O at 2.14–2.24 Å
O ×4; neighbours 5 Mg at 2.04–2.14 Å, 1 Nb at 2.22 Å
O ×4; neighbours 5 Mg at 2.02–2.14 Å, 1 Cd at 2.24 Å
O ×4; neighbours 6 Mg at 2.13 Å
O ×1; neighbours 2 Nb at 2.14 Å, 4 Mg at 2.17 Å
O ×2; neighbours 6 Mg at 2.09–2.14 Å
O ×1; neighbours 2 Cd at 2.14 Å, 4 Mg at 2.17 Å
Volume 311.0 Å³ per formula unit, formation energy -90.27 eV per formula unit


# Mg6NbCd polymorphs (±7 meV/atom)

a) Amm2, 166.1 Å³ per formula unit, relative energy 0 meV/atom; a = 4.905 Å, b = 6.202 Å, c = 10.921 Å
   Mg (0.000, 0.248, 0.420): 8 Mg at 3.05–3.13 Å, 2 Cd at 3.10–3.18 Å, 2 Nb at 3.12–3.16 Å
   Mg (0.500, 0.761, 0.085): 8 Mg at 2.96–3.27 Å, 2 Nb at 3.01 Å, 2 Cd at 3.07 Å
   Mg (0.500, 0.000, 0.326): 2 Nb at 2.98 Å, 10 Mg at 3.01–3.27 Å
   Mg (0.500, 0.500, 0.328): 2 Cd at 3.02 Å, 10 Mg at 3.08–3.18 Å
   Nb (0.000, 0.000, 0.171): 10 Mg at 2.98–3.16 Å, 2 Cd at 3.10 Å
   Cd (0.000, 0.500, 0.166): 10 Mg at 3.02–3.18 Å, 2 Nb at 3.10 Å

b) Amm2, 166.9 Å³ per formula unit, relative energy 4 meV/atom; a = 4.922 Å, b = 6.257 Å, c = 10.836 Å
   Mg (0.500, 0.253, 0.082): 8 Mg at 3.07–3.17 Å, 2 Cd at 3.07 Å, 2 Nb at 3.12–3.14 Å
   Mg (0.500, 0.500, 0.834): 10 Mg at 3.06–3.16 Å, 2 Nb at 3.13 Å
   Mg (0.000, 0.241, 0.913): 2 Cd at 2.99–3.27 Å, 2 Nb at 3.01 Å, 8 Mg at 3.01–3.25 Å
   Mg (0.000, 0.500, 0.667): 10 Mg at 3.06–3.14 Å, 2 Cd at 3.13 Å
   Nb (0.500, 0.500, 0.334): 10 Mg at 3.01–3.14 Å, 2 Cd at 3.01 Å
   Cd (0.000, 0.500, 0.174): 10 Mg at 2.99–3.27 Å, 2 Nb at 3.01 Å